## Crystal structures (calculated, machine-learned potential, ±1.2 kcal/mol per atom)

### ZnFeC5N6O
Space group R-3 (No. 148), 252 atoms in the conventional cell
Cell: a = 19.107 Å, c = 17.904 Å
Zn ×18 at 0.2795 0.8740 0.5017
Fe ×18 at 0.8298 0.7858 0.3280
C ×18 at 0.7882 0.8814 0.7424
C ×18 at 0.9584 0.7992 0.7440
C ×18 at 0.2928 0.1345 0.3857
C ×18 at 0.2385 0.9760 0.3890
C ×18 at 0.6830 0.9383 0.7302
N ×18 at 0.3621 0.9601 0.5720
N ×18 at 0.3163 0.2540 0.5718
N ×18 at 0.3396 0.1877 0.4216
N ×18 at 0.2400 0.4486 0.4531
N ×18 at 0.2071 0.1639 0.2181
N ×18 at 0.8614 0.9711 0.6282
O ×18 at 0.3182 0.7255 0.6500
Volume 314.5 Å³ per formula unit, formation energy 166 kcal/mol

---

### Pb2FeC6N6
Space group P-3 (No. 147), 15 atoms in the conventional cell
Cell: a = 7.125 Å, c = 5.365 Å
Fe ×1 at 0.0000 0.0000 0.0000
Pb ×2 at 0.6667 0.3333 0.3971
C ×6 at 0.2439 0.1808 0.8027
N ×6 at 0.6988 0.0972 0.6890
Volume 235.9 Å³ per formula unit, formation energy 96 kcal/mol

---

### FePtC6N6
Space group Fm-3m (No. 225), 56 atoms in the conventional cell
Cell: a = 10.158 Å
Fe ×4 at 0.5000 0.5000 0.5000
Pt ×4 at 0.5000 0.5000 0.0000
C ×24 at 0.6974 0.0000 0.5000
N ×24 at 0.8109 0.0000 0.5000
Volume 262.1 Å³ per formula unit, formation energy 107 kcal/mol

---

### Sm2Fe17CN
Space group P-1 (No. 2), 21 atoms in the conventional cell
Cell: a = 6.469 Å, b = 6.503 Å, c = 6.520 Å, α = 83.79 °, β = 83.43 °, γ = 83.29 °
Sm ×2 at 0.6613 0.6519 0.6592
Fe ×2 at 0.9040 0.9037 0.9047
Fe ×2 at 0.3443 0.8540 0.3409
Fe ×2 at 0.8515 0.3431 0.3414
Fe ×2 at 0.3460 0.3440 0.8543
Fe ×2 at 0.7153 0.0017 0.2830
Fe ×2 at 0.0004 0.2821 0.7185
Fe ×2 at 0.2889 0.7121 0.9988
Fe ×1 at 0.0000 0.5000 0.0000
Fe ×1 at 0.5000 0.0000 0.0000
Fe ×1 at 0.0000 0.0000 0.5000
C ×1 at 0.5000 0.0000 0.5000
N ×1 at 0.0000 0.5000 0.5000
Volume 269.4 Å³ per formula unit, formation energy -38 kcal/mol

---

### FeSn2C6N6
Space group P-3 (No. 147), 15 atoms in the conventional cell
Cell: a = 7.144 Å, c = 5.305 Å
Fe ×1 at 0.0000 0.0000 0.5000
Sn ×2 at 0.6667 0.3333 0.9144
C ×6 at 0.2474 0.1659 0.2995
N ×6 at 0.7264 0.1305 0.1821
Volume 234.5 Å³ per formula unit, formation energy 88 kcal/mol

---

### Tb2Fe17CN
Space group P-1 (No. 2), 21 atoms in the conventional cell
Cell: a = 6.445 Å, b = 6.477 Å, c = 6.510 Å, α = 83.67 °, β = 83.32 °, γ = 82.94 °
Tb ×2 at 0.6637 0.6539 0.6576
Fe ×2 at 0.7149 0.0026 0.2825
Fe ×2 at 0.9996 0.2821 0.7192
Fe ×2 at 0.2927 0.7083 0.9988
Fe ×2 at 0.9039 0.9036 0.9045
Fe ×2 at 0.3450 0.8523 0.3415
Fe ×2 at 0.8498 0.3438 0.3419
Fe ×2 at 0.3468 0.3449 0.8534
Fe ×1 at 0.0000 0.5000 0.0000
Fe ×1 at 0.5000 0.0000 0.0000
Fe ×1 at 0.0000 0.0000 0.5000
C ×1 at 0.5000 0.0000 0.5000
N ×1 at 0.0000 0.5000 0.5000
Volume 266.6 Å³ per formula unit, formation energy -44 kcal/mol

---

### Na3FeC6O17
Space group P-1 (No. 2), 108 atoms in the conventional cell
Cell: a = 10.888 Å, b = 10.932 Å, c = 13.753 Å, α = 72.08 °, β = 72.71 °, γ = 70.67 °
Na ×2 at 0.3347 0.6670 0.7475
Na ×2 at 0.0460 0.9551 0.7481
Na ×2 at 0.8338 0.8429 0.0472
Na ×2 at 0.1470 0.1732 0.4533
Na ×2 at 0.3214 0.4773 0.9874
Na ×2 at 0.5311 0.6751 0.5106
Fe ×2 at 0.1170 0.4990 0.2336
Fe ×2 at 0.5011 0.8852 0.2646
C ×2 at 0.0604 0.3528 0.1241
C ×2 at 0.6564 0.9349 0.3716
C ×2 at 0.9627 0.3417 0.2324
C ×2 at 0.6608 0.0376 0.2649
C ×2 at 0.3987 0.4431 0.1858
C ×2 at 0.5514 0.6038 0.3135
C ×2 at 0.3618 0.3477 0.2932
C ×2 at 0.6473 0.6402 0.2066
C ×2 at 0.9785 0.7688 0.2121
C ×2 at 0.2311 0.0228 0.2899
C ×2 at 0.0277 0.7273 0.3155
C ×2 at 0.2691 0.9807 0.1846
O ×2 at 0.1949 0.7292 0.9654
O ×2 at 0.2811 0.8054 0.5405
O ×2 at 0.1307 0.8394 0.9752
O ×2 at 0.1711 0.8632 0.5255
O ×2 at 0.4233 0.7476 0.0225
O ×2 at 0.2505 0.5776 0.4893
O ×2 at 0.6177 0.7765 0.9458
O ×2 at 0.2131 0.3845 0.5458
O ×2 at 0.4932 0.8280 0.9746
O ×2 at 0.1663 0.5106 0.5274
O ×2 at 0.1393 0.4247 0.1112
O ×2 at 0.5839 0.8565 0.3852
O ×2 at 0.9779 0.4018 0.2932
O ×2 at 0.5968 0.0252 0.2051
O ×2 at 0.9410 0.7050 0.9383
O ×2 at 0.2804 0.0673 0.5679
O ×2 at 0.1189 0.7222 0.7462
O ×2 at 0.2768 0.8798 0.7562
O ×2 at 0.2990 0.5268 0.1509
O ×2 at 0.4708 0.7035 0.3482
O ×2 at 0.2391 0.3462 0.3202
O ×2 at 0.6500 0.7625 0.1783
O ×2 at 0.4834 0.5684 0.8593
O ×2 at 0.4397 0.5142 0.6417
O ×2 at 0.5515 0.7168 0.6569
O ×2 at 0.2884 0.4469 0.8416
O ×2 at 0.0043 0.6732 0.1679
O ×2 at 0.3288 0.9939 0.3336
O ×2 at 0.0874 0.6030 0.3390
O ×2 at 0.3931 0.9220 0.1593
O ×2 at 0.0829 0.1157 0.8205
O ×2 at 0.8843 0.9179 0.6757
O ×2 at 0.9944 0.1899 0.6339
O ×2 at 0.8161 0.9930 0.8660
Volume 358.6 Å³ per formula unit, formation energy -745 kcal/mol

---

### Na2FeCPO7
Space group Cm (No. 8), 96 atoms in the conventional cell
Cell: a = 10.354 Å, b = 12.844 Å, c = 10.154 Å, β = 119.91 °
Na ×4 at 0.9443 0.2677 0.9214
Na ×4 at 0.1109 0.3626 0.7273
Na ×4 at 0.6318 0.3752 0.2577
Na ×2 at 0.8212 0.5000 0.0837
Na ×2 at 0.3037 0.5000 0.0870
Fe ×2 at 0.8067 0.5000 0.6596
Fe ×2 at 0.3201 0.5000 0.6526
Fe ×4 at 0.9372 0.7515 0.3455
P ×4 at 0.8041 0.2493 0.5760
P ×2 at 0.9409 0.5000 0.4229
P ×2 at 0.4490 0.5000 0.4261
C ×2 at 0.9942 0.5000 0.9345
C ×2 at 0.4805 0.5000 0.9338
C ×4 at 0.7640 0.7578 0.0670
O ×4 at 0.1756 0.2632 0.9271
O ×2 at 0.8494 0.5000 0.8759
O ×2 at 0.3366 0.5000 0.8747
O ×2 at 0.0366 0.5000 0.8325
O ×2 at 0.5285 0.5000 0.8394
O ×4 at 0.3138 0.3448 0.6736
O ×4 at 0.8369 0.3445 0.6789
O ×2 at 0.0938 0.5000 0.5675
O ×2 at 0.5999 0.5000 0.5705
O ×4 at 0.9243 0.7536 0.5289
O ×2 at 0.3286 0.5000 0.4714
O ×2 at 0.8182 0.5000 0.4681
O ×4 at 0.1517 0.2449 0.4327
O ×4 at 0.9333 0.0938 0.3248
O ×4 at 0.9160 0.4042 0.3230
O ×4 at 0.2198 0.2501 0.1655
O ×4 at 0.9082 0.7594 0.1251
O ×2 at 0.0806 0.5000 0.0736
O ×2 at 0.5677 0.5000 0.0771
Volume 146.3 Å³ per formula unit, formation energy -586 kcal/mol